Crystal structures (computed, machine-learned potential, ±3 kJ/mol per atom)

### Ca9CrP7O28
Space group R3c (No. 161), 270 atoms in the conventional cell
Cell: a = 10.278 Å, c = 36.929 Å
Ca ×18 at 0.7103 0.8695 0.9336; neighbours 8 O at 2.31–2.62 Å
Ca ×18 at 0.9435 0.4783 0.8995; neighbours 8 O at 2.30–2.72 Å
Ca ×18 at 0.1854 0.3907 0.8399; neighbours 9 O at 2.38–2.87 Å
Cr ×6 at 0.6667 0.3333 0.8312; neighbours 6 O at 1.99 Å
P ×18 at 0.4769 0.4855 0.8012; neighbours 4 O at 1.52–1.56 Å
P ×18 at 0.8243 0.6832 0.8625; neighbours 4 O at 1.51–1.59 Å
P ×6 at 0.3333 0.6667 0.8954; neighbours 4 O at 1.54 Å
O ×18 at 0.5725 0.4074 0.7953; neighbours 1 P at 1.56 Å, 1 Cr at 2.00 Å, 2 Ca at 2.46–2.50 Å
O ×18 at 0.8630 0.8528 0.7415; neighbours 1 P at 1.54 Å, 3 Ca at 2.31–2.87 Å
O ×18 at 0.2723 0.0863 0.8241; neighbours 1 P at 1.51 Å, 2 Ca at 2.34–2.59 Å
O ×18 at 0.9185 0.3498 0.7104; neighbours 1 P at 1.52 Å, 3 Ca at 2.45–2.72 Å
O ×18 at 0.9961 0.2752 0.8865; neighbours 1 P at 1.54 Å, 3 Ca at 2.37–2.45 Å
O ×18 at 0.7563 0.2504 0.8656; neighbours 1 P at 1.59 Å, 1 Cr at 1.99 Å, 2 Ca at 2.49 Å
O ×18 at 0.3671 0.9193 0.7803; neighbours 1 P at 1.52 Å, 3 Ca at 2.30–2.64 Å
O ×18 at 0.9558 0.3498 0.9550; neighbours 1 P at 1.53 Å, 3 Ca at 2.38–2.58 Å
O ×6 at 0.3333 0.6667 0.8538; neighbours 1 P at 1.54 Å, 3 Ca at 2.51 Å
O ×18 at 0.0429 0.5262 0.8413; neighbours 1 P at 1.52 Å, 3 Ca at 2.33–2.57 Å
Volume 563.1 Å³ per formula unit, formation energy -13831 kJ/mol

### Ca8CrP7O28
Space group Cc (No. 9), 176 atoms in the conventional cell
Cell: a = 17.793 Å, b = 10.373 Å, c = 13.582 Å, β = 115.28 °
Ca ×4 at 0.6082 0.0338 0.8049; neighbours 8 O at 2.32–2.71 Å
Ca ×4 at 0.8774 0.9607 0.6956; neighbours 8 O at 2.26–2.61 Å
Ca ×4 at 0.6815 0.2498 0.2079; neighbours 8 O at 2.27–2.93 Å
Ca ×4 at 0.3247 0.2680 0.2938; neighbours 8 O at 2.31–2.65 Å
Ca ×4 at 0.9808 0.0183 0.5065; neighbours 8 O at 2.35–2.75 Å
Ca ×4 at 0.3888 0.0381 0.6900; neighbours 8 O at 2.33–2.62 Å
Ca ×4 at 0.1196 0.0375 0.2938; neighbours 8 O at 2.34–2.59 Å
Ca ×4 at 0.4972 0.9687 0.5087; neighbours 9 O at 2.38–3.09 Å
Cr ×4 at 0.7479 0.7535 0.4937; neighbours 6 O at 1.97–2.03 Å
P ×4 at 0.5453 0.7342 0.4058; neighbours 4 O at 1.52–1.57 Å
P ×4 at 0.7955 0.9800 0.9078; neighbours 4 O at 1.50–1.59 Å
P ×4 at 0.3123 0.9942 0.8972; neighbours 4 O at 1.51–1.58 Å
P ×4 at 0.6826 0.0024 0.5915; neighbours 4 O at 1.50–1.60 Å
P ×4 at 0.4530 0.7371 0.0882; neighbours 4 O at 1.51–1.59 Å
P ×4 at 0.1989 0.0182 0.0885; neighbours 4 O at 1.50–1.57 Å
P ×4 at 0.4891 0.7426 0.7046; neighbours 4 O at 1.51–1.63 Å
O ×4 at 0.6275 0.7454 0.3904; neighbours 1 P at 1.57 Å, 1 Cr at 2.00 Å, 2 Ca at 2.50–2.52 Å
O ×4 at 0.4974 0.1138 0.2278; neighbours 1 P at 1.52 Å, 3 Ca at 2.36–3.09 Å
O ×4 at 0.1545 0.9349 0.4669; neighbours 1 P at 1.57 Å, 1 Ca at 2.41 Å
O ×4 at 0.7461 0.8948 0.1459; neighbours 1 P at 1.50 Å, 2 Ca at 2.31–2.61 Å
O ×4 at 0.4963 0.3815 0.6572; neighbours 1 P at 1.54 Å, 3 Ca at 2.34–2.52 Å
O ×4 at 0.3677 0.2511 0.5982; neighbours 1 P at 1.59 Å, 1 Cr at 1.99 Å, 2 Ca at 2.49–2.51 Å
O ×4 at 0.5002 0.8619 0.1343; neighbours 1 P at 1.52 Å, 3 Ca at 2.43–2.62 Å
O ×4 at 0.6318 0.9677 0.6560; neighbours 1 P at 1.55 Å, 3 Ca at 2.34–2.42 Å
O ×4 at 0.2470 0.9103 0.3277; neighbours 1 P at 1.51 Å, 2 Ca at 2.27–2.49 Å
O ×4 at 0.7350 0.8749 0.5975; neighbours 1 P at 1.60 Å, 1 Cr at 1.98 Å, 2 Ca at 2.46 Å
O ×4 at 0.5103 0.4005 0.8650; neighbours 1 P at 1.53 Å, 3 Ca at 2.35–2.59 Å
O ×4 at 0.2381 0.8828 0.0943; neighbours 1 P at 1.56 Å, 1 Cr at 2.03 Å, 2 Ca at 2.56 Å
O ×4 at 0.4882 0.8442 0.3425; neighbours 1 P at 1.52 Å, 3 Ca at 2.40–2.71 Å
O ×4 at 0.4507 0.7258 0.5730; neighbours 1 P at 1.63 Å, 2 Ca at 2.48–2.90 Å
O ×4 at 0.8535 0.0313 0.5272; neighbours 1 P at 1.51 Å, 2 Ca at 2.26–2.40 Å
O ×4 at 0.2605 0.8671 0.8888; neighbours 1 P at 1.58 Å, 1 Cr at 1.98 Å, 2 Ca at 2.48 Å
O ×4 at 0.1288 0.9902 0.6229; neighbours 1 P at 1.51 Å, 3 Ca at 2.41–2.93 Å
O ×4 at 0.3621 0.9695 0.5150; neighbours 1 P at 1.51 Å, 2 Ca at 2.33–2.44 Å
O ×4 at 0.8510 0.9849 0.8463; neighbours 1 P at 1.54 Å, 3 Ca at 2.30–2.65 Å
O ×4 at 0.3747 0.9617 0.8494; neighbours 1 P at 1.54 Å, 3 Ca at 2.42–2.54 Å
O ×4 at 0.4376 0.2898 0.4716; neighbours 1 P at 1.51 Å, 2 Ca at 2.40–2.47 Å
O ×4 at 0.2676 0.8881 0.6470; neighbours 1 P at 1.50 Å, 2 Ca at 2.43–2.52 Å
O ×4 at 0.4273 0.6762 0.7360; neighbours 1 P at 1.51 Å, 2 Ca at 2.35–2.38 Å
O ×4 at 0.5717 0.3260 0.2429; neighbours 1 P at 1.51 Å, 2 Ca at 2.34 Å
O ×4 at 0.6189 0.9756 0.9751; neighbours 1 P at 1.52 Å, 2 Ca at 2.32–2.47 Å
O ×4 at 0.5642 0.2532 0.0263; neighbours 1 P at 1.53 Å, 3 Ca at 2.46–2.75 Å
O ×4 at 0.7267 0.1175 0.3613; neighbours 1 P at 1.50 Å, 2 Ca at 2.33–2.47 Å
O ×4 at 0.7514 0.1169 0.8900; neighbours 1 P at 1.59 Å, 1 Cr at 1.97 Å, 2 Ca at 2.46–2.51 Å
Volume 566.7 Å³ per formula unit, formation energy -12673 kJ/mol